## Crystal structure (computed, ±3 kJ/mol per atom)

NaCo2BiO6
Space group R3 (No. 146), 30 atoms in the conventional cell
Cell: a = 5.207 Å, c = 13.837 Å
Na ×3 at 0.3333 0.6667 0.3831; neighbours 6 O at 2.21–2.40 Å
Co ×3 at 0.3333 0.6667 0.6544; neighbours 6 O at 1.96–2.14 Å
Co ×3 at 0.0000 0.0000 0.4971; neighbours 6 O at 1.87–1.98 Å
Bi ×3 at 0.6667 0.3333 0.5311; neighbours 6 O at 2.10–2.12 Å
O ×9 at 0.0347 0.7196 0.5849; neighbours 2 Co at 1.96–1.98 Å, 1 Bi at 2.10 Å, 1 Na at 2.40 Å
O ×9 at 0.7399 0.6620 0.4268; neighbours 2 Co at 1.87–2.14 Å, 1 Bi at 2.12 Å, 1 Na at 2.21 Å
Volume 108.3 Å³ per formula unit, formation energy -1084 kJ/mol